Crystal structures (calculated, from a machine-learned potential, ±0.7 kcal/mol per atom)

K2PrAuCl6
Space group Fm-3m (No. 225), 40 atoms in the conventional cell
Cell: a = 10.736 Å
K ×8 at 0.7500 0.2500 0.2500
Pr ×4 at 0.5000 0.5000 0.0000
Au ×4 at 0.0000 0.5000 0.0000
Cl ×24 at 0.7507 0.5000 0.0000
Volume 309.4 Å³ per formula unit, formation energy -425 kcal/mol

---

K2AuSbCl6
Space group Fm-3m (No. 225), 40 atoms in the conventional cell
Cell: a = 10.488 Å
K ×8 at 0.7500 0.7500 0.7500
Sb ×4 at 0.0000 0.5000 0.5000
Au ×4 at 0.5000 0.5000 0.5000
Cl ×24 at 0.7490 0.0000 0.5000
Volume 288.4 Å³ per formula unit, formation energy -281 kcal/mol